Relaxed crystal structure (calculated, from a machine-learned potential, ±0.7 kcal/mol per atom)

### Ca5Pb9MnSi9O33
Space group P-6 (No. 174), 57 atoms in the conventional cell
Cell: a = 9.760 Å, c = 10.097 Å
Ca ×2 at 0.3333 0.6667 0.1620
Ca ×2 at 0.6667 0.3333 0.1780
Ca ×1 at 0.3333 0.6667 0.5000
Mn ×1 at 0.6667 0.3333 0.5000
Si ×6 at 0.5950 0.6165 0.3512
Si ×3 at 0.9765 0.5912 0.0000
Pb ×6 at 0.2659 0.2668 0.6769
Pb ×3 at 0.9882 0.2497 0.0000
O ×3 at 0.5002 0.8375 0.0000
O ×3 at 0.6249 0.7034 0.5000
O ×6 at 0.7371 0.0904 0.1260
O ×6 at 0.4652 0.8678 0.3311
O ×6 at 0.6839 0.7588 0.7556
O ×6 at 0.5121 0.1612 0.6506
O ×3 at 0.8748 0.3973 0.0000
Volume 833.0 Å³ per formula unit, formation energy -3453 kcal/mol